Relaxed crystal structure (computed, machine-learned potential, ±0.03 eV/atom)

### La3RuO7
Space group P2_1/c (No. 14), 44 atoms in the conventional cell
Cell: a = 8.799 Å, b = 5.680 Å, c = 12.528 Å, β = 104.72 °
La ×4 at 0.7031 0.0183 0.0730; neighbours 9 O at 2.33–3.03 Å
La ×4 at 0.4308 0.4905 0.1332; neighbours 9 O at 2.31–3.19 Å
La ×4 at 0.0036 0.0139 0.3608; neighbours 11 O at 2.40–3.39 Å
Ru ×4 at 0.7860 0.5442 0.3335; neighbours 6 O at 1.91–2.04 Å
O ×4 at 0.8305 0.7640 0.4665; neighbours 1 Ru at 2.04 Å, 4 La at 2.52–2.67 Å
O ×4 at 0.8118 0.2591 0.4259; neighbours 1 Ru at 1.97 Å, 4 La at 2.48–3.16 Å
O ×4 at 0.7601 0.8462 0.2540; neighbours 1 Ru at 1.97 Å, 4 La at 2.40–3.39 Å
O ×4 at 0.4336 0.0458 0.1728; neighbours 1 Ru at 1.91 Å, 5 La at 2.44–3.19 Å
O ×4 at 0.9919 0.4372 0.6687; neighbours 1 Ru at 1.96 Å, 4 La at 2.40–3.14 Å
O ×4 at 0.2534 0.6193 0.8054; neighbours 1 Ru at 1.92 Å, 4 La at 2.53–3.38 Å
O ×4 at 0.5080 0.7618 0.5102; neighbours 4 La at 2.31–2.39 Å
Volume 151.4 Å³ per formula unit, formation energy -2.928 eV/atom